## Crystal structures (computed, ±1.2 kcal/mol per atom)

LiSrCo2La7O16
Space group P1 (No. 1), 27 atoms in the conventional cell
Cell: a = 6.867 Å, b = 7.488 Å, c = 7.489 Å, α = 90.44 °, β = 105.65 °, γ = 105.72 °
Sr ×1 at 0.7237 0.9326 0.4300; neighbours 9 O at 2.54–2.92 Å
Li ×1 at 0.9798 0.7460 0.7442; neighbours 6 O at 1.92–2.43 Å
La ×1 at 0.7274 0.4281 0.9347; neighbours 9 O at 2.50–2.64 Å
La ×1 at 0.2636 0.0740 0.5564; neighbours 9 O at 2.45–2.94 Å
La ×1 at 0.7269 0.9382 0.9391; neighbours 9 O at 2.31–2.75 Å
La ×1 at 0.2781 0.5662 0.5670; neighbours 9 O at 2.31–2.73 Å
La ×1 at 0.7357 0.4260 0.4266; neighbours 9 O at 2.29–2.80 Å
La ×1 at 0.2669 0.0714 0.0687; neighbours 9 O at 2.28–2.74 Å
La ×1 at 0.2727 0.5693 0.0684; neighbours 9 O at 2.48–2.83 Å
Co ×1 at 0.0009 0.2497 0.7494; neighbours 6 O at 1.81–2.04 Å
Co ×1 at 0.0009 0.7503 0.2514; neighbours 6 O at 1.81–2.05 Å
O ×1 at 0.0046 0.2573 0.9930; neighbours 1 Co at 1.82 Å, 4 La at 2.50–2.57 Å
O ×1 at 0.0043 0.0074 0.7509; neighbours 1 Co at 1.82 Å, 1 Li at 1.92 Å, 3 La at 2.52–2.61 Å, 1 Sr at 2.59 Å
O ×1 at 0.3190 0.3312 0.8269; neighbours 1 Co at 2.02 Å, 5 La at 2.59–2.69 Å
O ×1 at 0.6791 0.1719 0.6751; neighbours 1 Co at 2.04 Å, 4 La at 2.61–2.70 Å, 1 Sr at 2.69 Å
O ×1 at 0.0032 0.4948 0.7527; neighbours 1 Co at 1.83 Å, 1 Li at 1.93 Å, 4 La at 2.53–2.58 Å
O ×1 at 0.0032 0.2504 0.5080; neighbours 1 Co at 1.81 Å, 3 La at 2.45–2.54 Å, 1 Sr at 2.57 Å
O ×1 at 0.3632 0.8299 0.8525; neighbours 5 La at 2.31–2.94 Å, 1 Li at 2.43 Å
O ×1 at 0.6424 0.6518 0.6718; neighbours 1 Li at 2.14 Å, 4 La at 2.31–2.80 Å, 1 Sr at 2.82 Å
O ×1 at 0.3751 0.3354 0.3520; neighbours 5 La at 2.29–2.83 Å
O ×1 at 0.6245 0.1747 0.1361; neighbours 4 La at 2.28–2.67 Å, 1 Sr at 2.92 Å
O ×1 at 0.0068 0.7509 0.4959; neighbours 1 Co at 1.82 Å, 1 Li at 1.92 Å, 3 La at 2.53–2.58 Å, 1 Sr at 2.61 Å
O ×1 at 0.0075 0.5093 0.2460; neighbours 1 Co at 1.82 Å, 4 La at 2.48–2.56 Å
O ×1 at 0.3156 0.8315 0.3281; neighbours 1 Co at 2.00 Å, 1 Sr at 2.59 Å, 4 La at 2.64–2.69 Å
O ×1 at 0.6774 0.6626 0.1683; neighbours 1 Co at 2.05 Å, 4 La at 2.57–2.70 Å, 1 Sr at 2.70 Å
O ×1 at 0.9981 0.9918 0.2506; neighbours 1 Co at 1.81 Å, 3 La at 2.46–2.53 Å, 1 Sr at 2.54 Å
O ×1 at 0.9995 0.7473 0.0062; neighbours 1 Co at 1.83 Å, 1 Li at 1.93 Å, 4 La at 2.53–2.60 Å
Volume 355.6 Å³ per formula unit, formation energy −1893 kcal/mol

---

K2Mo15S19
Space group C2/c (No. 15), 144 atoms in the conventional cell
Cell: a = 16.097 Å, b = 9.391 Å, c = 19.431 Å, β = 105.67 °
K ×8 at 0.1364 0.7481 0.1650; neighbours 11 S at 3.15–3.77 Å
Mo ×8 at 0.7193 0.0819 0.4370; neighbours 5 S at 2.39–2.45 Å, 4 Mo at 2.66–2.81 Å
Mo ×8 at 0.1206 0.8395 0.8713; neighbours 5 S at 2.42–2.62 Å, 4 Mo at 2.65–2.80 Å
Mo ×8 at 0.6516 0.6527 0.9383; neighbours 5 S at 2.42–2.45 Å, 4 Mo at 2.62–2.81 Å
Mo ×8 at 0.9544 0.5862 0.6286; neighbours 5 S at 2.41–2.62 Å, 4 Mo at 2.66–2.78 Å
Mo ×8 at 0.9174 0.6675 0.7511; neighbours 4 S at 2.39–2.47 Å, 6 Mo at 2.67–2.80 Å
Mo ×4 at 0.0000 0.9138 0.7500; neighbours 4 S at 2.39–2.46 Å, 6 Mo at 2.67–2.77 Å
Mo ×8 at 0.6860 0.1849 0.5594; neighbours 5 S at 2.44–2.48 Å, 4 Mo at 2.62–2.75 Å
Mo ×8 at 0.0439 0.8242 0.6287; neighbours 5 S at 2.41–2.62 Å, 4 Mo at 2.65–2.77 Å
S ×8 at 0.6084 0.9172 0.1401; neighbours 4 Mo at 2.40–2.48 Å, 1 K at 3.16 Å
S ×8 at 0.6923 0.1198 0.8569; neighbours 4 Mo at 2.39–2.47 Å, 1 K at 3.16 Å
S ×4 at 0.0000 0.5531 0.2500; neighbours 4 Mo at 2.47–2.62 Å, 2 K at 3.59 Å
S ×8 at 0.8751 0.9293 0.9515; neighbours 4 Mo at 2.42–2.49 Å, 1 K at 3.76 Å
S ×8 at 0.8056 0.7449 0.1612; neighbours 3 Mo at 2.39–2.45 Å, 1 K at 3.25 Å
S ×8 at 0.0749 0.6274 0.4498; neighbours 4 Mo at 2.44–2.49 Å, 1 K at 3.71 Å
S ×8 at 0.7497 0.0506 0.0477; neighbours 4 Mo at 2.42–2.47 Å, 1 K at 3.77 Å
S ×8 at 0.5732 0.7506 0.4709; neighbours 3 Mo at 2.41 Å, 1 K at 3.63 Å
S ×8 at 0.0241 0.9512 0.3576; neighbours 4 Mo at 2.39–2.47 Å, 1 K at 3.15 Å
S ×8 at 0.6525 0.5990 0.2492; neighbours 4 Mo at 2.46–2.62 Å, 2 K at 3.64–3.66 Å
Volume 707.1 Å³ per formula unit, formation energy −678 kcal/mol

---

LiMg2Cu
Space group Fm-3m (No. 225), 16 atoms in the conventional cell
Cell: a = 6.452 Å
Li ×4 at 0.0000 0.5000 0.0000; neighbours 8 Mg at 2.79 Å, 6 Cu at 3.23 Å
Mg ×8 at 0.2500 0.7500 0.2500; neighbours 4 Cu at 2.79 Å, 4 Li at 2.79 Å, 6 Mg at 3.23 Å
Cu ×4 at 0.0000 0.5000 0.5000; neighbours 8 Mg at 2.79 Å, 6 Li at 3.23 Å
Volume 67.1 Å³ per formula unit, formation energy −7 kcal/mol
Same arrangement of atoms: NaCd2In, Er2TcAg, HfZrFe2, ZrRu2Al